Relaxed crystal structures (computed, ±0.05 eV/atom)

### Be2ZrPt
Space group R-3m (No. 166), 12 atoms in the conventional cell
Cell: a = 3.804 Å, c = 13.097 Å
Zr ×3 at 0.3333 0.6667 0.6667
Be ×6 at 0.3333 0.6667 0.8741
Pt ×3 at 0.6667 0.3333 0.8333
Volume 54.7 Å³ per formula unit, formation energy -0.589 eV/atom

### Rb4CO4
Space group P2_1 (No. 4), 18 atoms in the conventional cell
Cell: a = 6.912 Å, b = 5.957 Å, c = 8.220 Å, β = 91.73 °
Rb ×2 at 0.8733 0.2684 0.8983
Rb ×2 at 0.5418 0.7830 0.9031
Rb ×2 at 0.9813 0.2863 0.3380
Rb ×2 at 0.5690 0.0733 0.4576
C ×2 at 0.7094 0.7304 0.2358
O ×2 at 0.5014 0.7244 0.2362
O ×2 at 0.7675 0.9456 0.1810
O ×2 at 0.2143 0.1921 0.6029
O ×2 at 0.7767 0.5631 0.1308
Volume 169.1 Å³ per formula unit, formation energy -1.518 eV/atom

### CaZrTi2O7
Space group P-1 (No. 2), 44 atoms in the conventional cell
Cell: a = 7.180 Å, b = 7.205 Å, c = 11.321 Å, α = 81.00 °, β = 80.82 °, γ = 60.59 °
Ca ×2 at 0.2475 0.5006 0.0006
Ca ×2 at 0.4997 0.7548 0.4907
Zr ×2 at 0.0024 0.2435 0.5268
Zr ×2 at 0.7563 0.9971 0.9749
Ti ×2 at 0.1449 0.3622 0.7519
Ti ×2 at 0.6300 0.8717 0.7464
Ti ×2 at 0.8731 0.1297 0.2518
Ti ×2 at 0.4193 0.5223 0.2469
O ×2 at 0.2017 0.4435 0.2225
O ×2 at 0.5768 0.8383 0.2817
O ×2 at 0.3372 0.6061 0.3966
O ×2 at 0.3894 0.6730 0.0983
O ×2 at 0.1196 0.2969 0.9262
O ×2 at 0.7098 0.8766 0.5711
O ×2 at 0.0545 0.1651 0.7097
O ×2 at 0.8402 0.9248 0.7916
O ×2 at 0.2568 0.5548 0.7776
O ×2 at 0.4328 0.7784 0.7142
O ×2 at 0.5404 0.8807 0.9176
O ×2 at 0.1175 0.4631 0.5839
O ×2 at 0.8790 0.1180 0.0824
O ×2 at 0.8793 0.1232 0.4206
Volume 125.4 Å³ per formula unit, formation energy -3.510 eV/atom

* * *

Relaxed crystal structure

BeTiRh2
Space group Fm-3m (No. 225), 16 atoms in the conventional cell
Cell: a = 5.863 Å
Ti ×4 at 0.5000 0.5000 0.0000; neighbours 8 Rh at 2.54 Å, 6 Be at 2.93 Å
Be ×4 at 0.5000 0.5000 0.5000; neighbours 8 Rh at 2.54 Å, 6 Ti at 2.93 Å
Rh ×8 at 0.7500 0.2500 0.7500; neighbours 4 Ti at 2.54 Å, 4 Be at 2.54 Å, 6 Rh at 2.93 Å
Volume 50.4 Å³ per formula unit, formation energy -0.807 eV/atom